Relaxed crystal structure (computed, machine-learned potential, ±3 kJ/mol per atom)

KPrSn2O6
Space group Fm-3m (No. 225), 40 atoms in the conventional cell
Cell: a = 8.024 Å
K ×4 at 0.0000 0.0000 0.0000
Pr ×4 at 0.0000 0.5000 0.0000
Sn ×8 at 0.2500 0.7500 0.2500
O ×24 at 0.2500 0.7500 0.5000
Volume 129.1 Å³ per formula unit, formation energy -2250 kJ/mol
Same arrangement of atoms: NaLaHf2O6, NaPrNb2O6, NaCeNb2O6, BaLaMn2O6